Crystal structures (computed, machine-learned potential, ±0.03 eV/atom)

BaCuHo2O5
Space group Pnma (No. 62), 36 atoms in the conventional cell
Cell: a = 12.118 Å, b = 5.637 Å, c = 7.082 Å
Ba ×4 at 0.5953 0.7500 0.5713; neighbours 11 O at 2.61–3.23 Å
Ho ×4 at 0.5740 0.2500 0.8976; neighbours 7 O at 2.26–2.36 Å
Ho ×4 at 0.7116 0.7500 0.1171; neighbours 7 O at 2.29–2.34 Å
Cu ×4 at 0.6599 0.2500 0.2872; neighbours 5 O at 1.98–2.21 Å
O ×4 at 0.1008 0.2500 0.9177; neighbours 1 Cu at 2.21 Å, 2 Ho at 2.26–2.29 Å, 3 Ba at 2.61–2.82 Å
O ×8 at 0.7728 0.0035 0.3577; neighbours 1 Cu at 2.01 Å, 3 Ho at 2.31–2.36 Å, 2 Ba at 2.93–2.99 Å
O ×8 at 0.5669 0.4940 0.1657; neighbours 1 Cu at 1.98 Å, 3 Ho at 2.28–2.35 Å, 2 Ba at 3.04–3.23 Å
Volume 120.9 Å³ per formula unit, formation energy -3.072 eV/atom

Ba4Cu3HoO9
Space group Pm-3n (No. 223), 34 atoms in the conventional cell
Cell: a = 8.042 Å
Ba ×8 at 0.7500 0.7500 0.7500; neighbours 9 O at 2.84 Å
Ho ×2 at 0.5000 0.5000 0.5000; neighbours 6 O at 2.19 Å
Cu ×6 at 0.5000 0.0000 0.0000; neighbours 4 O at 1.83–2.01 Å
O ×12 at 0.7727 0.5000 0.5000; neighbours 1 Cu at 1.83 Å, 1 Ho at 2.19 Å, 4 Ba at 2.85 Å
O ×6 at 0.7500 0.5000 0.0000; neighbours 2 Cu at 2.01 Å, 4 Ba at 2.84 Å
Volume 260.0 Å³ per formula unit, formation energy -2.325 eV/atom
Same arrangement of atoms: Ba4Cu3GdO9, Ba4Cu3SmO9, Ba4Cu3CeO9, Ba4Cu3SnO9

Ba3Cu2Ho2PtO10
Space group C2/m (No. 12), 36 atoms in the conventional cell
Cell: a = 12.452 Å, b = 5.789 Å, c = 7.322 Å, β = 105.72 °
Ba ×4 at 0.8489 0.0000 0.4644; neighbours 11 O at 2.50–3.49 Å
Ba ×2 at 0.0000 0.0000 0.0000; neighbours 8 O at 2.67–2.72 Å
Ho ×4 at 0.8109 0.5000 0.1265; neighbours 7 O at 2.23–2.48 Å
Cu ×4 at 0.5913 0.0000 0.2056; neighbours 5 O at 1.94–2.41 Å
Pt ×2 at 0.5000 0.0000 0.5000; neighbours 6 O at 2.01–2.02 Å
O ×8 at 0.9814 0.7218 0.2803; neighbours 1 Pt at 2.02 Å, 1 Cu at 2.06 Å, 1 Ho at 2.48 Å, 3 Ba at 2.67–2.90 Å
O ×8 at 0.8166 0.7299 0.8718; neighbours 1 Cu at 1.94 Å, 2 Ho at 2.23–2.31 Å, 3 Ba at 2.72–3.49 Å
O ×4 at 0.8338 0.5000 0.4546; neighbours 1 Pt at 2.01 Å, 1 Ho at 2.34 Å, 1 Cu at 2.41 Å, 3 Ba at 2.50–2.90 Å
Volume 254.0 Å³ per formula unit, formation energy -2.481 eV/atom

Ba2CuIO2
Space group P2_1/m (No. 11), 24 atoms in the conventional cell
Cell: a = 10.976 Å, b = 4.363 Å, c = 13.907 Å, β = 90.96 °
Ba ×2 at 0.9110 0.2500 0.1791; neighbours 3 O at 2.58 Å, 3 I at 3.68–3.74 Å
Ba ×2 at 0.7007 0.7500 0.3955; neighbours 3 O at 2.57–2.59 Å, 3 I at 3.66–3.79 Å
Ba ×2 at 0.8283 0.2500 0.6451; neighbours 3 O at 2.51–2.54 Å, 3 I at 3.64–3.74 Å
Ba ×2 at 0.5834 0.7500 0.9052; neighbours 3 O at 2.52 Å, 3 I at 3.64 Å
Cu ×2 at 0.6668 0.7500 0.1541; neighbours 2 O at 1.79–1.81 Å
Cu ×2 at 0.0670 0.7500 0.5923; neighbours 2 O at 1.81 Å
I ×2 at 0.8486 0.2500 0.9142; neighbours 6 Ba at 3.64–3.74 Å
I ×2 at 0.5629 0.7500 0.6438; neighbours 6 Ba at 3.64–3.79 Å
O ×2 at 0.0589 0.2500 0.3253; neighbours 1 Cu at 1.81 Å, 3 Ba at 2.54–2.58 Å
O ×2 at 0.4696 0.2500 0.9184; neighbours 1 Cu at 1.79 Å, 3 Ba at 2.52 Å
O ×2 at 0.1969 0.2500 0.7709; neighbours 1 Cu at 1.81 Å, 3 Ba at 2.58 Å
O ×2 at 0.2123 0.7500 0.5331; neighbours 1 Cu at 1.81 Å, 3 Ba at 2.51–2.57 Å
Volume 166.5 Å³ per formula unit, formation energy -2.217 eV/atom